Crystal structures (computed, ±0.03 eV per atom)

### Mg14CuCrO16
Space group Pmmm (No. 47), 32 atoms in the conventional cell
Cell: a = 4.164 Å, b = 8.399 Å, c = 8.455 Å
Mg ×1 at 0.0000 0.5000 0.0000
Mg ×1 at 0.0000 0.5000 0.5000
Mg ×2 at 0.5000 0.0000 0.2417
Mg ×2 at 0.5000 0.5000 0.2478
Mg ×2 at 0.5000 0.2475 0.0000
Mg ×2 at 0.5000 0.2515 0.5000
Mg ×4 at 0.0000 0.2489 0.2439
Cr ×1 at 0.0000 0.0000 0.5000
Cu ×1 at 0.0000 0.0000 0.0000
O ×2 at 0.0000 0.2633 0.0000
O ×2 at 0.0000 0.2423 0.5000
O ×4 at 0.5000 0.2487 0.2511
O ×1 at 0.5000 0.0000 0.0000
O ×1 at 0.5000 0.0000 0.5000
O ×1 at 0.5000 0.5000 0.0000
O ×1 at 0.5000 0.5000 0.5000
O ×2 at 0.0000 0.0000 0.2707
O ×2 at 0.0000 0.5000 0.2554
Volume 295.7 Å³ per formula unit, formation energy -93.10 eV per formula unit

---

### MgCuCr3O8
Space group P1 (No. 1), 13 atoms in the conventional cell
Cell: a = 5.021 Å, b = 5.140 Å, c = 6.230 Å, α = 95.31 °, β = 92.24 °, γ = 113.58 °
Mg ×1 at 0.2700 0.6045 0.2236
Cr ×1 at 0.6433 0.3213 0.2647
Cr ×1 at 0.3764 0.6644 0.7320
Cr ×1 at 0.9944 0.9955 0.5014
Cu ×1 at 0.0122 0.0011 0.9896
O ×1 at 0.2556 0.3021 0.7176
O ×1 at 0.8263 0.2840 0.0574
O ×1 at 0.7628 0.8246 0.7333
O ×1 at 0.2188 0.7665 0.5084
O ×1 at 0.2426 0.2010 0.2592
O ×1 at 0.7553 0.2239 0.4813
O ×1 at 0.7029 0.6913 0.2849
O ×1 at 0.2645 0.7947 0.9667
Volume 146.2 Å³ per formula unit, formation energy -24.23 eV per formula unit